Crystal structures (computed, machine-learned potential, ±3 kJ/mol per atom)

### Na14Sc4Sn4Si9S3O48
Space group P1 (No. 1), 246 atoms in the conventional cell
Cell: a = 8.990 Å, b = 15.611 Å, c = 21.853 Å, α = 90.01 °, β = 90.08 °, γ = 90.03 °
Na: neighbours 6 to 9 O at 2.30–3.04 Å
Sc: neighbours 6 O at 1.95–2.46 Å
Si: neighbours 4 O at 1.59–1.66 Å
Sn: neighbours 6 O at 1.94–2.30 Å
S: neighbours 4 O at 1.45–1.50 Å
O: neighbours 0 to 1 Si at 1.59–1.66 Å, 0 to 1 Sc at 1.95–2.46 Å, 0 to 3 Na at 2.30–3.04 Å, 0 to 1 S at 1.45–1.50 Å, 0 to 1 Sn at 1.94–2.30 Å
Volume 1022.3 Å³ per formula unit, formation energy -20774 kJ/mol

### Na3ScSnSi2SO12
Space group Cc (No. 9), 80 atoms in the conventional cell
Cell: a = 15.357 Å, b = 9.009 Å, c = 9.096 Å, β = 125.99 °
Na ×4 at 0.6815 0.4341 0.6105
Na ×4 at 0.3346 0.4301 0.8948
Na ×4 at 0.7673 0.7279 0.5290
Sc ×4 at 0.8924 0.7440 0.3506
Si ×4 at 0.3468 0.1012 0.9640
Si ×4 at 0.4982 0.5486 0.2522
Sn ×4 at 0.1014 0.2401 0.6439
S ×4 at 0.1467 0.5898 0.5297
O ×4 at 0.8266 0.6387 0.1129
O ×4 at 0.9302 0.9415 0.2919
O ×4 at 0.0397 0.6381 0.4641
O ×4 at 0.1665 0.3818 0.8914
O ×4 at 0.0794 0.0533 0.7310
O ×4 at 0.9605 0.3284 0.5196
O ×4 at 0.7241 0.8306 0.2002
O ×4 at 0.4161 0.3553 0.5730
O ×4 at 0.8321 0.5723 0.4161
O ×4 at 0.2584 0.1963 0.7754
O ×4 at 0.5854 0.6484 0.4301
O ×4 at 0.1620 0.4294 0.5696
Volume 254.6 Å³ per formula unit, formation energy -4940 kJ/mol

### Na4ScTa3Si5SO24
Space group P1 (No. 1), 114 atoms in the conventional cell
Cell: a = 8.851 Å, b = 8.874 Å, c = 22.123 Å, α = 89.94 °, β = 89.73 °, γ = 60.21 °
Na: neighbours 6 to 8 O at 2.25–3.01 Å
Sc: neighbours 6 O at 1.94–2.30 Å
Ta: neighbours 6 O at 1.84–2.24 Å
Si: neighbours 4 O at 1.57–1.69 Å
S: neighbours 4 O at 1.44–1.50 Å
O: neighbours 0 to 1 S at 1.44–1.50 Å, 0 to 1 Sc at 1.94–2.30 Å, 0 to 3 Na at 2.25–3.01 Å, 0 to 1 Si at 1.57–1.69 Å, 0 to 1 Ta at 1.84–2.24 Å
Volume 502.6 Å³ per formula unit, formation energy -10596 kJ/mol

### Na6Sc2Ta2Si5SO24
Space group P1 (No. 1), 120 atoms in the conventional cell
Cell: a = 8.954 Å, b = 8.958 Å, c = 21.940 Å, α = 89.33 °, β = 89.42 °, γ = 60.21 °
Na: neighbours 5 to 8 O at 2.27–3.03 Å
Sc: neighbours 6 O at 1.96–2.36 Å
Ta: neighbours 6 O at 1.86–2.28 Å
Si: neighbours 4 O at 1.57–1.70 Å
S: neighbours 4 O at 1.44–1.50 Å
O: neighbours 0 to 1 Si at 1.57–1.70 Å, 0 to 1 Sc at 1.96–2.36 Å, 0 to 3 Na at 2.27–3.03 Å, 0 to 1 Ta at 1.86–2.28 Å, 0 to 1 S at 1.44–1.50 Å
Volume 509.1 Å³ per formula unit, formation energy -11197 kJ/mol

### Na2Sc6Ta2Si3S9O48
Space group P1 (No. 1), 210 atoms in the conventional cell
Cell: a = 8.734 Å, b = 15.092 Å, c = 22.544 Å, α = 90.14 °, β = 90.03 °, γ = 90.01 °
Na: neighbours 6 O at 2.24–3.03 Å
Sc: neighbours 6 O at 1.86–2.24 Å
Ta: neighbours 6 O at 1.80–2.14 Å
Si: neighbours 4 O at 1.58–1.71 Å
S: neighbours 4 O at 1.44–1.52 Å
O: neighbours 0 to 1 S at 1.44–1.52 Å, 0 to 1 Sc at 1.86–2.24 Å, 0 to 1 Ta at 1.80–2.14 Å, 0 to 1 Si at 1.58–1.71 Å, 0 to 1 Na at 2.24–3.03 Å
Volume 990.5 Å³ per formula unit, formation energy -16874 kJ/mol

### Na2Sc2Ta2Si3S3O24
Space group P1 (No. 1), 108 atoms in the conventional cell
Cell: a = 8.720 Å, b = 8.727 Å, c = 22.603 Å, α = 89.13 °, β = 89.67 °, γ = 60.12 °
Na: neighbours 5 to 6 O at 2.22–3.05 Å
Sc: neighbours 6 O at 1.90–2.35 Å
Ta: neighbours 6 O at 1.83–2.29 Å
Si: neighbours 4 O at 1.56–1.73 Å
S: neighbours 4 O at 1.43–1.55 Å
O: neighbours 0 to 1 Si at 1.56–1.73 Å, 0 to 1 Sc at 1.90–2.35 Å, 0 to 1 S at 1.43–1.55 Å, 0 to 2 Na at 2.22–3.05 Å, 0 to 1 Ta at 1.83–2.29 Å
Volume 497.1 Å³ per formula unit, formation energy -9128 kJ/mol

### Na14Sc4Ta4Si11SO48
Space group P1 (No. 1), 246 atoms in the conventional cell
Cell: a = 9.028 Å, b = 15.633 Å, c = 21.858 Å, α = 89.87 °, β = 89.89 °, γ = 89.98 °
Na: neighbours 5 to 8 O at 2.29–3.04 Å
Sc: neighbours 6 O at 2.00–2.33 Å
Ta: neighbours 6 O at 1.84–2.25 Å
Si: neighbours 4 O at 1.58–1.67 Å
S: neighbours 4 O at 1.46–1.49 Å
O: neighbours 0 to 1 S at 1.46–1.49 Å, 0 to 1 Sc at 2.00–2.33 Å, 0 to 3 Na at 2.29–3.04 Å, 0 to 1 Si at 1.58–1.67 Å, 0 to 1 Ta at 1.84–2.25 Å
Volume 1028.3 Å³ per formula unit, formation energy -23409 kJ/mol

### Na6Sc4Ta4Si7S5O48
Space group P1 (No. 1), 222 atoms in the conventional cell
Cell: a = 8.799 Å, b = 15.348 Å, c = 22.304 Å, α = 90.26 °, β = 90.01 °, γ = 90.02 °
Na: neighbours 4 to 8 O at 2.20–3.04 Å
Sc: neighbours 6 O at 1.88–2.38 Å
Ta: neighbours 6 O at 1.82–2.24 Å
Si: neighbours 4 O at 1.56–1.69 Å
S: neighbours 4 O at 1.44–1.51 Å
O: neighbours 0 to 1 S at 1.44–1.51 Å, 0 to 1 Ta at 1.82–2.24 Å, 0 to 1 Si at 1.56–1.69 Å, 0 to 2 Na at 2.20–3.04 Å, 0 to 1 Sc at 1.88–2.38 Å
Volume 1004.0 Å³ per formula unit, formation energy -19443 kJ/mol